# Crystal structures (computed, ±3 kJ/mol per atom)

Na2CuN4O12
Space group P2_1/c (No. 14), 38 atoms in the conventional cell
Cell: a = 6.924 Å, b = 7.609 Å, c = 8.934 Å, β = 90.30 °
Na ×4 at 0.2774 0.9410 0.8861; neighbours 8 O at 2.34–2.92 Å
Cu ×2 at 0.0000 0.5000 0.0000; neighbours 4 O at 1.95–1.97 Å
N ×4 at 0.1452 0.6025 0.7285; neighbours 3 O at 1.23–1.29 Å
N ×4 at 0.6950 0.7110 0.9412; neighbours 3 O at 1.23–1.28 Å
O ×4 at 0.1527 0.6479 0.8675; neighbours 1 N at 1.29 Å, 1 Cu at 1.95 Å, 1 Na at 2.40 Å
O ×4 at 0.2372 0.6914 0.6393; neighbours 1 N at 1.23 Å, 2 Na at 2.49–2.92 Å
O ×4 at 0.9527 0.9738 0.8077; neighbours 1 N at 1.23 Å, 1 Na at 2.36 Å
O ×4 at 0.8309 0.7028 0.0393; neighbours 1 N at 1.28 Å, 1 Cu at 1.97 Å, 1 Na at 2.89 Å
O ×4 at 0.4112 0.1590 0.0554; neighbours 1 N at 1.23 Å, 2 Na at 2.34–2.43 Å
O ×4 at 0.3230 0.0910 0.6500; neighbours 1 N at 1.23 Å, 1 Na at 2.42 Å
Volume 235.3 Å³ per formula unit, formation energy -1293 kJ/mol

Na5CuN2S4O12
Space group P-4 (No. 81), 48 atoms in the conventional cell
Cell: a = 11.099 Å, c = 5.368 Å
Na ×4 at 0.0127 0.7355 0.7424; neighbours 8 O at 2.33–2.88 Å
Na ×4 at 0.3030 0.7731 0.7899; neighbours 6 O at 2.24–2.95 Å, 2 S at 3.06–3.42 Å
Na ×2 at 0.5000 0.0000 0.7999; neighbours 6 O at 2.27–2.44 Å
Cu ×1 at 0.5000 0.5000 0.5000; neighbours 4 S at 2.35 Å
Cu ×1 at 0.5000 0.5000 0.0000; neighbours 4 S at 2.34 Å
S ×4 at 0.3594 0.3989 0.7505; neighbours 1 S at 2.04 Å, 2 Cu at 2.34 Å, 2 Na at 3.06–3.42 Å
S ×4 at 0.1934 0.4758 0.7164; neighbours 3 O at 1.46–1.48 Å, 1 S at 2.04 Å
N ×4 at 0.8004 0.8927 0.7422; neighbours 3 O at 1.24 Å
O ×4 at 0.1917 0.6046 0.7686; neighbours 1 S at 1.46 Å, 2 Na at 2.24–2.47 Å
O ×4 at 0.1522 0.4496 0.4633; neighbours 1 S at 1.46 Å, 2 Na at 2.27 Å
O ×4 at 0.1180 0.4108 0.8986; neighbours 1 S at 1.48 Å, 3 Na at 2.31–2.39 Å
O ×4 at 0.8479 0.8509 0.5488; neighbours 1 N at 1.25 Å, 3 Na at 2.46–2.63 Å
O ×4 at 0.8424 0.8644 0.9507; neighbours 1 N at 1.25 Å, 3 Na at 2.45–2.62 Å
O ×4 at 0.7141 0.9635 0.7258; neighbours 1 N at 1.24 Å, 4 Na at 2.44–2.95 Å
Volume 330.6 Å³ per formula unit, formation energy -3028 kJ/mol


# Crystal structures (±0.05 eV per atom)

### CuNi3N
Space group Pm-3m (No. 221), 5 atoms in the conventional cell
Cell: a = 3.727 Å
Cu ×1 at 0.0000 0.0000 0.0000
Ni ×3 at 0.0000 0.5000 0.5000
N ×1 at 0.5000 0.5000 0.5000
Volume 51.8 Å³ per formula unit, formation energy -0.20 eV per formula unit
Same arrangement of atoms: Ce3AlO, CdCo3N, Lu3AlN, Y3GaC

### Cu8NiSb3N6S13
Space group Fm-3c (No. 226), 248 atoms in the conventional cell
Cell: a = 17.182 Å
Cu ×64 at 0.0841 0.5841 0.5841
Ni ×8 at 0.7500 0.2500 0.2500
Sb ×24 at 0.2500 0.5000 0.0000
S ×96 at 0.3200 0.3819 0.0000
S ×8 at 0.5000 0.5000 0.0000
N ×48 at 0.8602 0.2500 0.2500
Volume 634.0 Å³ per formula unit, formation energy 21.96 eV per formula unit

### CuN4O3
Space group P1 (No. 1), 16 atoms in the conventional cell
Cell: a = 4.911 Å, b = 6.539 Å, c = 8.147 Å, α = 97.06 °, β = 100.48 °, γ = 106.13 °
Cu ×1 at 0.2508 0.6261 0.5497
Cu ×1 at 0.5694 0.2228 0.4450
N ×1 at 0.3779 0.7637 0.7815
N ×1 at 0.1177 0.0678 0.1188
N ×1 at 0.4641 0.8558 0.9120
N ×1 at 0.8935 0.4505 0.9426
N ×1 at 0.7343 0.4229 0.0227
N ×1 at 0.2895 0.1220 0.2361
N ×1 at 0.0915 0.1651 0.6153
N ×1 at 0.7321 0.7006 0.3832
O ×1 at 0.3570 0.1837 0.6461
O ×1 at 0.0015 0.2841 0.5155
O ×1 at 0.5910 0.7974 0.3032
O ×1 at 0.9183 0.0405 0.6746
O ×1 at 0.6212 0.5785 0.4809
O ×1 at 0.9899 0.7183 0.3727
Volume 121.5 Å³ per formula unit, formation energy -1.52 eV per formula unit